Relaxed crystal structures (computed, from a machine-learned potential, ±5 kJ/mol per atom)

InH4PO6
Space group P2_1/c (No. 14), 48 atoms in the conventional cell
Cell: a = 5.362 Å, b = 10.313 Å, c = 10.027 Å, β = 118.77 °
In ×4 at 0.6219 0.1721 0.7098; neighbours 6 O at 2.09–2.15 Å
P ×4 at 0.2321 0.1430 0.3255; neighbours 4 O at 1.53 Å
H ×4 at 0.1399 0.4515 0.2102; neighbours 1 O at 0.98 Å
H ×4 at 0.9056 0.8174 0.0254; neighbours 1 O at 0.98 Å
H ×4 at 0.5890 0.4616 0.7407; neighbours 1 O at 0.99 Å
H ×4 at 0.8698 0.1530 0.0274; neighbours 1 O at 0.98 Å
O ×4 at 0.9152 0.1365 0.9455; neighbours 2 H at 0.98 Å, 1 In at 2.15 Å
O ×4 at 0.3394 0.2099 0.4804; neighbours 1 P at 1.54 Å, 1 In at 2.09 Å
O ×4 at 0.6519 0.5516 0.7409; neighbours 2 H at 0.98 Å, 1 In at 2.15 Å
O ×4 at 0.2059 0.9959 0.3409; neighbours 1 P at 1.54 Å, 1 In at 2.14 Å
O ×4 at 0.5627 0.8331 0.7381; neighbours 1 P at 1.53 Å, 1 In at 2.12 Å
O ×4 at 0.0609 0.7001 0.2854; neighbours 1 P at 1.54 Å, 1 In at 2.13 Å
Volume 121.5 Å³ per formula unit, formation energy -2028 kJ/mol

NdCo3P2
Space group Pmmn (No. 59), 36 atoms in the conventional cell, origin choice 2
Cell: a = 3.743 Å, b = 10.607 Å, c = 12.332 Å
Nd ×2 at 0.7500 0.2500 0.5226; neighbours 8 P at 2.91–3.69 Å, 10 Co at 2.91–3.21 Å, 4 Nd at 3.74–3.86 Å
Nd ×4 at 0.2500 0.5682 0.2058; neighbours 8 P at 2.85–3.85 Å, 10 Co at 2.91–3.43 Å, 4 Nd at 3.74–3.86 Å
Co ×2 at 0.2500 0.2500 0.1577; neighbours 5 P at 2.27–2.56 Å, 8 Co at 2.66–2.81 Å, 2 Nd at 3.43 Å
Co ×2 at 0.2500 0.2500 0.7038; neighbours 3 P at 2.24–2.31 Å, 6 Nd at 2.91 Å
Co ×2 at 0.7500 0.2500 0.9879; neighbours 4 P at 2.17–2.26 Å, 6 Co at 2.57–2.81 Å, 2 Nd at 3.07 Å
Co ×4 at 0.2500 0.0837 0.9963; neighbours 4 P at 2.23–2.31 Å, 5 Co at 2.57–2.66 Å, 3 Nd at 3.04–3.12 Å
Co ×4 at 0.2500 0.0479 0.4302; neighbours 4 P at 2.25–2.41 Å, 4 Co at 2.70–2.74 Å, 4 Nd at 3.03–3.21 Å
Co ×4 at 0.2500 0.6308 0.7108; neighbours 4 P at 2.30–2.35 Å, 5 Co at 2.53–2.78 Å, 3 Nd at 3.00–3.14 Å
P ×2 at 0.2500 0.2500 0.8857; neighbours 5 Co at 2.23–2.26 Å, 4 Nd at 2.91 Å
P ×2 at 0.2500 0.2500 0.3418; neighbours 7 Co at 2.27–2.41 Å, 4 Nd at 2.91–3.77 Å
P ×4 at 0.2500 0.0584 0.6149; neighbours 5 Co at 2.25–2.33 Å, 5 Nd at 2.90–3.69 Å
P ×4 at 0.2500 0.5972 0.8947; neighbours 7 Co at 2.17–2.56 Å, 3 Nd at 2.85–3.85 Å
Volume 81.6 Å³ per formula unit, formation energy -533 kJ/mol

CeS2
Space group P4/nmm (No. 129), 6 atoms in the conventional cell, origin choice 2
Cell: a = 3.971 Å, c = 8.119 Å
Ce ×2 at 0.2500 0.2500 0.7259; neighbours 9 S at 2.90–2.98 Å
S ×2 at 0.2500 0.2500 0.3657; neighbours 5 Ce at 2.90–2.92 Å
S ×2 at 0.2500 0.7500 0.0000; neighbours 4 Ce at 2.98 Å
Volume 64.0 Å³ per formula unit, formation energy -583 kJ/mol
Same arrangement of atoms: CeSe2, GdS2, HoS2, GdO2

PtCN2
Space group Cmmm (No. 65), 8 atoms in the conventional cell
Cell: a = 3.096 Å, b = 6.467 Å, c = 5.103 Å
Pt ×2 at 0.5000 0.5000 0.0000; neighbours 4 N at 2.04 Å
C ×2 at 0.0000 0.5000 0.5000; neighbours 2 N at 1.22 Å
N ×4 at 0.0000 0.5000 0.2601; neighbours 1 C at 1.22 Å, 2 Pt at 2.04 Å
Volume 51.1 Å³ per formula unit, formation energy 268 kJ/mol

TbSe
Space group Fm-3m (No. 225), 8 atoms in the conventional cell
Cell: a = 5.723 Å
Tb ×4 at 0.0000 0.0000 0.0000; neighbours 6 Se at 2.86 Å
Se ×4 at 0.0000 0.5000 0.0000; neighbours 6 Tb at 2.86 Å
Volume 46.9 Å³ per formula unit, formation energy -397 kJ/mol
Same arrangement of atoms: MgAl, HfN, FeSe, ZrN

AgSnN
Space group P6_3mc (No. 186), 6 atoms in the conventional cell
Cell: a = 3.254 Å, c = 10.495 Å
Ag ×2 at 0.6667 0.3333 0.7711; neighbours 3 N at 2.71 Å
Sn ×2 at 0.0000 0.0000 0.4883; neighbours 3 N at 2.14 Å
N ×2 at 0.3333 0.6667 0.5852; neighbours 3 Sn at 2.14 Å, 3 Ag at 2.71 Å
Volume 48.1 Å³ per formula unit, formation energy 116 kJ/mol

NaYbS2
Space group R-3m (No. 166), 12 atoms in the conventional cell
Cell: a = 3.894 Å, c = 19.712 Å
Na ×3 at 0.0000 0.0000 0.5000; neighbours 6 S at 2.88 Å
Yb ×3 at 0.6667 0.3333 0.3333; neighbours 6 S at 2.69 Å
S ×6 at 0.6667 0.3333 0.5913; neighbours 3 Yb at 2.69 Å, 3 Na at 2.88 Å
Volume 86.3 Å³ per formula unit, formation energy -759 kJ/mol
Same arrangement of atoms: CaOsN2, LiGaO2, NaErS2, SmThN2

CdSnP14
Space group Pnma (No. 62), 64 atoms in the conventional cell
Cell: a = 12.753 Å, b = 9.804 Å, c = 10.714 Å
Cd ×4 at 0.1833 0.7500 0.4950; neighbours 4 P at 2.54–2.64 Å
Sn ×4 at 0.3287 0.7500 0.9031; neighbours 4 P at 2.67–2.93 Å
P ×4 at 0.0307 0.7500 0.6610; neighbours 2 P at 2.20 Å, 1 Cd at 2.64 Å, 1 Sn at 2.67 Å
P ×4 at 0.4441 0.7500 0.2782; neighbours 3 P at 2.22–2.24 Å
P ×4 at 0.0863 0.7500 0.0991; neighbours 3 P at 2.21–2.24 Å
P ×4 at 0.3309 0.7500 0.6535; neighbours 2 P at 2.19 Å, 1 Cd at 2.54 Å, 1 Sn at 2.67 Å
P ×8 at 0.4707 0.5758 0.1503; neighbours 3 P at 2.19–2.22 Å
P ×8 at 0.0686 0.5824 0.7899; neighbours 3 P at 2.20–2.28 Å
P ×8 at 0.4252 0.5799 0.5828; neighbours 3 P at 2.19–2.28 Å
P ×8 at 0.1805 0.5755 0.1663; neighbours 3 P at 2.18–2.22 Å
P ×8 at 0.1402 0.5426 0.3620; neighbours 2 P at 2.18 Å, 1 Cd at 2.54 Å, 1 Sn at 2.93 Å
Volume 334.9 Å³ per formula unit, formation energy -98 kJ/mol

Relaxed crystal structure (±3 kJ/mol per atom)

### DyCO4
Space group P-6 (No. 174), 108 atoms in the conventional cell
Cell: a = 12.026 Å, c = 9.441 Å
Dy ×6 at 0.2216 0.4356 0.7560
Dy ×6 at 0.5537 0.4518 0.7404
Dy ×6 at 0.8869 0.1172 0.7567
C ×3 at 0.4670 0.1545 0.0000
C ×3 at 0.4323 0.5596 0.0000
C ×3 at 0.1120 0.2056 0.0000
C ×3 at 0.4615 0.2239 0.5000
C ×3 at 0.1757 0.1958 0.5000
C ×3 at 0.3603 0.4973 0.5000
O ×3 at 0.5722 0.1511 0.0000
O ×6 at 0.4166 0.1547 0.8814
O ×3 at 0.3087 0.4957 0.0000
O ×6 at 0.4929 0.5909 0.8819
O ×3 at 0.1675 0.1384 0.0000
O ×6 at 0.0845 0.2395 0.8824
O ×3 at 0.5249 0.1639 0.5000
O ×6 at 0.4305 0.2532 0.3818
O ×3 at 0.1804 0.0909 0.5000
O ×6 at 0.1755 0.2453 0.3806
O ×3 at 0.2509 0.4919 0.5000
O ×6 at 0.4109 0.4975 0.3814
O ×2 at 0.3333 0.6667 0.7476
O ×2 at 0.6667 0.3333 0.7540
O ×2 at 0.0000 0.0000 0.7493
O ×6 at 0.0068 0.3337 0.6868
O ×6 at 0.6681 0.0080 0.8140
Volume 65.7 Å³ per formula unit, formation energy -1344 kJ/mol
Same arrangement of atoms: SmCO4, ErCO4, GdCO4, LaCO4